Crystal structures (calculated, ±0.03 eV per atom)

K2HgInCl6
Space group Fm-3m (No. 225), 40 atoms in the conventional cell
Cell: a = 10.516 Å
K ×8 at 0.7500 0.7500 0.7500
In ×4 at 0.0000 0.5000 0.5000
Hg ×4 at 0.5000 0.0000 0.0000
Cl ×24 at 0.2392 0.5000 0.5000
Volume 290.7 Å³ per formula unit, formation energy -14.59 eV per formula unit
Same arrangement of atoms: Eu2ZrTiO6, K2LiRhF6, Sr2CuBiO6, Ca2DySbO6

---

Hg6In2P3Cl9
Space group P2_1 (No. 4), 40 atoms in the conventional cell
Cell: a = 10.239 Å, b = 10.634 Å, c = 10.765 Å, β = 115.85 °
In ×2 at 0.1377 0.8751 0.4110
In ×2 at 0.8054 0.7439 0.1689
Hg ×2 at 0.3282 0.4847 0.5061
Hg ×2 at 0.2176 0.5594 0.1221
Hg ×2 at 0.9841 0.3131 0.1761
Hg ×2 at 0.6353 0.7243 0.7240
Hg ×2 at 0.3587 0.6405 0.8524
Hg ×2 at 0.6181 0.3830 0.8675
P ×2 at 0.4845 0.5567 0.7311
P ×2 at 0.2388 0.7217 0.9803
P ×2 at 0.2211 0.4005 0.2796
Cl ×2 at 0.3632 0.7868 0.4147
Cl ×2 at 0.6184 0.8721 0.9824
Cl ×2 at 0.0281 0.6510 0.3712
Cl ×2 at 0.8628 0.9229 0.3482
Cl ×2 at 0.0121 0.8716 0.1392
Cl ×2 at 0.8452 0.5910 0.0170
Cl ×2 at 0.6170 0.6507 0.2144
Cl ×2 at 0.1967 0.8556 0.6546
Cl ×2 at 0.1861 0.0965 0.4022
Volume 527.4 Å³ per formula unit, formation energy -15.79 eV per formula unit